Crystal structures (computed, machine-learned potential, ±0.03 eV/atom)

Li2Ba10Bi4O21
Space group P2_1 (No. 4), 74 atoms in the conventional cell
Cell: a = 5.954 Å, b = 14.465 Å, c = 14.491 Å, β = 90.04 °
Ba ×2 at 0.9980 0.9982 0.5861
Ba ×2 at 0.9996 0.0877 0.0702
Ba ×2 at 0.4968 0.1645 0.7111
Ba ×2 at 0.4987 0.1787 0.3090
Ba ×2 at 0.4731 0.2527 0.9989
Ba ×2 at 0.9746 0.2398 0.5040
Ba ×2 at 0.9887 0.3190 0.8035
Ba ×2 at 0.0080 0.3403 0.2095
Ba ×2 at 0.4929 0.3952 0.5688
Ba ×2 at 0.5015 0.4967 0.0857
Li ×2 at 0.4990 0.1111 0.5049
Li ×2 at 0.0014 0.3781 0.0053
Bi ×2 at 0.0001 0.0293 0.3428
Bi ×2 at 0.9967 0.0851 0.8145
Bi ×2 at 0.5058 0.4117 0.3172
Bi ×2 at 0.4965 0.4630 0.8446
O ×2 at 0.2357 0.0380 0.2373
O ×2 at 0.7689 0.0431 0.2366
O ×2 at 0.2458 0.9977 0.7493
O ×2 at 0.7451 0.9999 0.7458
O ×2 at 0.4793 0.0075 0.5800
O ×2 at 0.5016 0.0857 0.0833
O ×2 at 0.7627 0.0843 0.4281
O ×2 at 0.2247 0.0946 0.4270
O ×2 at 0.2504 0.1592 0.8734
O ×2 at 0.7450 0.1619 0.8721
O ×2 at 0.0029 0.1624 0.6914
O ×2 at 0.5434 0.2290 0.5517
O ×2 at 0.0448 0.2603 0.0623
O ×2 at 0.4958 0.3590 0.7503
O ×2 at 0.5017 0.3330 0.1963
O ×2 at 0.7616 0.3336 0.3734
O ×2 at 0.2503 0.3378 0.3790
O ×2 at 0.2495 0.4068 0.9247
O ×2 at 0.7343 0.4051 0.9300
O ×2 at 0.9945 0.3983 0.6087
O ×2 at 0.0079 0.4848 0.0860
Volume 624.0 Å³ per formula unit, formation energy -2.257 eV/atom

---

LiBa4Bi3O12
Space group Im-3m (No. 229), 40 atoms in the conventional cell
Cell: a = 8.435 Å
Ba ×8 at 0.2500 0.2500 0.2500
Li ×2 at 0.0000 0.0000 0.0000
Bi ×6 at 0.0000 0.5000 0.5000
O ×12 at 0.2628 0.0000 0.0000
O ×12 at 0.2500 0.0000 0.5000
Volume 300.0 Å³ per formula unit, formation energy -2.043 eV/atom

---

LiBa4Bi3O11
Space group P1 (No. 1), 19 atoms in the conventional cell
Cell: a = 6.011 Å, b = 6.099 Å, c = 8.630 Å, α = 90.57 °, β = 90.29 °, γ = 90.35 °
Ba ×1 at 0.4899 0.9817 0.2505
Ba ×1 at 0.4944 0.9942 0.7453
Ba ×1 at 0.0446 0.5139 0.7478
Ba ×1 at 0.0258 0.5112 0.2522
Li ×1 at 0.4854 0.4193 0.0273
Bi ×1 at 0.0020 0.0242 0.0003
Bi ×1 at 0.9991 0.0092 0.4983
Bi ×1 at 0.5232 0.5081 0.4970
O ×1 at 0.9723 0.9812 0.2387
O ×1 at 0.9800 0.9829 0.7612
O ×1 at 0.2316 0.7060 0.4933
O ×1 at 0.6995 0.8102 0.4973
O ×1 at 0.2153 0.7670 0.0019
O ×1 at 0.5339 0.5195 0.2522
O ×1 at 0.5207 0.5259 0.7385
O ×1 at 0.6902 0.1529 0.0004
O ×1 at 0.8189 0.3279 0.5005
O ×1 at 0.1997 0.2880 0.0033
O ×1 at 0.3235 0.2267 0.4937
Volume 316.3 Å³ per formula unit, formation energy -2.042 eV/atom

---

LiBaBiSnO6
Space group F-43m (No. 216), 40 atoms in the conventional cell
Cell: a = 8.167 Å
Ba ×4 at 0.5000 0.5000 0.0000
Li ×4 at 0.5000 0.5000 0.5000
Sn ×4 at 0.7500 0.2500 0.2500
Bi ×4 at 0.2500 0.2500 0.2500
O ×24 at 0.5013 0.2500 0.2500
Volume 136.2 Å³ per formula unit, formation energy -1.780 eV/atom

---

Ba2MgLuBiO6
Space group P1 (No. 1), 11 atoms in the conventional cell
Cell: a = 5.540 Å, b = 5.761 Å, c = 6.901 Å, α = 114.07 °, β = 111.21 °, γ = 90.30 °
Ba ×1 at 0.8347 0.3495 0.6246
Ba ×1 at 0.2533 0.7594 0.4351
Lu ×1 at 0.0006 0.1016 0.1139
Mg ×1 at 0.4839 0.0781 0.0638
Bi ×1 at 0.5249 0.5413 0.9913
O ×1 at 0.6257 0.9661 0.8189
O ×1 at 0.7674 0.4179 0.2500
O ×1 at 0.7661 0.9212 0.2486
O ×1 at 0.2161 0.7869 0.9969
O ×1 at 0.3091 0.2745 0.4578
O ×1 at 0.2182 0.3035 0.9991
Volume 184.5 Å³ per formula unit, formation energy -2.657 eV/atom

---

Ba2LuBiO6
Space group Fm-3m (No. 225), 40 atoms in the conventional cell
Cell: a = 8.478 Å
Ba ×8 at 0.7500 0.7500 0.7500
Lu ×4 at 0.5000 0.0000 0.5000
Bi ×4 at 0.5000 0.5000 0.5000
O ×24 at 0.7443 0.0000 0.0000
Volume 152.4 Å³ per formula unit, formation energy -2.741 eV/atom

---

Ba4Sr2Lu3Bi3O18
Space group Cm (No. 8), 60 atoms in the conventional cell
Cell: a = 10.318 Å, b = 5.949 Å, c = 14.582 Å, β = 90.57 °
Ba ×2 at 0.0013 0.0000 0.7503
Ba ×2 at 0.0001 0.0000 0.2493
Ba ×2 at 0.1683 0.5000 0.5817
Ba ×2 at 0.3351 0.0000 0.9173
Sr ×2 at 0.1609 0.5000 0.0850
Sr ×2 at 0.3262 0.0000 0.4229
Lu ×2 at 0.3324 0.0000 0.1684
Lu ×2 at 0.0002 0.0000 0.4972
Lu ×2 at 0.1671 0.5000 0.8353
Bi ×2 at 0.0008 0.0000 0.0023
Bi ×2 at 0.1646 0.5000 0.3320
Bi ×2 at 0.3340 0.0000 0.6658
O ×2 at 0.4741 0.0000 0.2818
O ×2 at 0.1538 0.0000 0.6016
O ×2 at 0.3148 0.5000 0.9446
O ×2 at 0.1833 0.0000 0.0624
O ×2 at 0.3471 0.5000 0.3946
O ×2 at 0.0131 0.5000 0.7310
O ×4 at 0.4467 0.2473 0.0926
O ×4 at 0.1144 0.2473 0.4230
O ×4 at 0.2705 0.7530 0.7560
O ×4 at 0.2214 0.2635 0.2354
O ×4 at 0.3969 0.7603 0.5719
O ×4 at 0.0613 0.7566 0.9094
Volume 447.5 Å³ per formula unit, formation energy -2.730 eV/atom

---

Ba3SrLu2Bi2O12
Space group P-4m2 (No. 115), 20 atoms in the conventional cell
Cell: a = 5.975 Å, c = 8.449 Å
Ba ×1 at 0.0000 0.0000 0.5000
Ba ×1 at 0.5000 0.5000 0.5000
Ba ×1 at 0.0000 0.0000 0.0000
Sr ×1 at 0.5000 0.5000 0.0000
Lu ×2 at 0.5000 0.0000 0.2489
Bi ×2 at 0.5000 0.0000 0.7515
O ×2 at 0.5000 0.0000 0.9949
O ×2 at 0.0000 0.5000 0.4939
O ×8 at 0.7426 0.7539 0.7528
Volume 301.7 Å³ per formula unit, formation energy -2.720 eV/atom